Relaxed crystal structures (computed, machine-learned potential, ±0.03 eV/atom)

### Mg6NiTiO8
Space group P4/mmm (No. 123), 16 atoms in the conventional cell
Cell: a = 4.199 Å, c = 8.468 Å
Mg ×1 at 0.5000 0.5000 0.5000
Mg ×1 at 0.0000 0.0000 0.5000
Mg ×4 at 0.5000 0.0000 0.2517
Ti ×1 at 0.0000 0.0000 0.0000
Ni ×1 at 0.5000 0.5000 0.0000
O ×2 at 0.5000 0.5000 0.2548
O ×2 at 0.0000 0.0000 0.2535
O ×2 at 0.5000 0.0000 0.0000
O ×2 at 0.5000 0.0000 0.5000
Volume 149.3 Å³ per formula unit, formation energy -2.782 eV/atom

### MgNi2Ti2O6
Space group P1 (No. 1), 11 atoms in the conventional cell
Cell: a = 5.019 Å, b = 5.064 Å, c = 5.644 Å, α = 87.29 °, β = 64.12 °, γ = 61.07 °
Mg ×1 at 0.9897 0.0038 0.0229
Ti ×1 at 0.3374 0.8248 0.4886
Ti ×1 at 0.3177 0.3418 0.0271
Ni ×1 at 0.7148 0.6350 0.9245
Ni ×1 at 0.6398 0.1984 0.5156
O ×1 at 0.4499 0.9651 0.7687
O ×1 at 0.8517 0.4108 0.2269
O ×1 at 0.2453 0.6935 0.2017
O ×1 at 0.8237 0.2251 0.7597
O ×1 at 0.1641 0.6164 0.7727
O ×1 at 0.5111 0.0627 0.2356
Volume 110.5 Å³ per formula unit, formation energy -2.312 eV/atom

### Mg6NiTiO8
Space group P4/mmm (No. 123), 16 atoms in the conventional cell
Cell: a = 4.173 Å, c = 8.737 Å
Mg ×1 at 0.0000 0.0000 0.0000
Mg ×1 at 0.0000 0.0000 0.5000
Mg ×4 at 0.5000 0.0000 0.2377
Ti ×1 at 0.5000 0.5000 0.5000
Ni ×1 at 0.5000 0.5000 0.0000
O ×2 at 0.5000 0.5000 0.2783
O ×2 at 0.0000 0.0000 0.2492
O ×2 at 0.5000 0.0000 0.0000
O ×2 at 0.5000 0.0000 0.5000
Volume 152.2 Å³ per formula unit, formation energy -2.790 eV/atom

Relaxed crystal structure (±3 kJ/mol per atom)

MgNi2Ti2O6
Space group R3 (No. 146), 33 atoms in the conventional cell
Cell: a = 5.154 Å, c = 14.724 Å
Mg ×3 at 0.0000 0.0000 0.2072; neighbours 6 O at 1.99–2.28 Å
Ti ×3 at 0.0000 0.0000 0.0149; neighbours 6 O at 2.00 Å, 1 Ti at 2.52 Å
Ti ×3 at 0.6667 0.3333 0.1769; neighbours 6 O at 1.99–2.01 Å, 1 Ti at 2.52 Å
Ni ×3 at 0.3333 0.6667 0.3258; neighbours 6 O at 2.01–2.23 Å
Ni ×3 at 0.3333 0.6667 0.0985; neighbours 3 O at 1.98 Å
O ×9 at 0.6634 0.6340 0.2631; neighbours 1 Mg at 1.99 Å, 2 Ti at 2.00 Å, 1 Ni at 2.01 Å
O ×9 at 0.9494 0.6676 0.0971; neighbours 2 Ni at 1.98–2.23 Å, 2 Ti at 1.99 Å, 1 Mg at 2.28 Å
Volume 112.9 Å³ per formula unit, formation energy -2502 kJ/mol